Mixtures of solids and their lowest-energy products at 0 K (calculated, machine-learned potential)

NiF2 + RuF4: no products of lower energy found
SbCl5 + ErCl3: no products of lower energy found
15 Sb2O3 + 15 Pr2O3 = 4 Sb + 4 Pr3Sb5O12 + 6 Pr3SbO7   -1556 ± 80 kJ/mol
LiCl + Bi: no products of lower energy found
TiBr4 + EuBr3: no products of lower energy found
Er2S3 + Sn: no products of lower energy found
CsBr + Ni: no products of lower energy found
GeSe + Cd = Ge + CdSe   -99 ± 11 kJ/mol
ZrS2 + La2S3 = La2ZrS5   -59 ± 18 kJ/mol
Li2Se + Fe: no products of lower energy found

---

Ni fluorides (±3 kJ/mol per atom of the compound)

| compound | F per Ni | formation energy per Ni (kJ/mol) | formation energy per F (kJ/mol) |
| --- | --- | --- | --- |
| NiF2 | 2.00 | -660 | -330 |
| NiF3 | 3.00 | -674 | -225 |

---

Relaxed crystal structures (±0.03 eV/atom)

### Li3NiF6
Space group Pna2_1 (No. 33), 40 atoms in the conventional cell
Cell: a = 9.451 Å, b = 8.329 Å, c = 4.825 Å
Li ×4 at 0.1215 0.8686 0.9956
Li ×4 at 0.3566 0.5479 0.9889
Li ×4 at 0.3906 0.9570 0.0095
Ni ×4 at 0.3718 0.7447 0.4961
F ×4 at 0.4922 0.5803 0.6842
F ×4 at 0.2723 0.5791 0.3457
F ×4 at 0.4720 0.9046 0.6532
F ×4 at 0.2627 0.7414 0.8016
F ×4 at 0.2480 0.4010 0.7994
F ×4 at 0.4793 0.7516 0.1874
Volume 95.0 Å³ per formula unit, formation energy -2.656 eV/atom

### Li3NiF6
Space group P-1 (No. 2), 10 atoms in the conventional cell
Cell: a = 4.923 Å, b = 4.980 Å, c = 5.191 Å, α = 64.20 °, β = 62.36 °, γ = 60.87 °
Li ×2 at 0.1989 0.2306 0.3696
Li ×1 at 0.5000 0.5000 0.5000
Ni ×1 at 0.0000 0.0000 0.0000
F ×2 at 0.6303 0.2231 0.2434
F ×2 at 0.2149 0.9108 0.2471
F ×2 at 0.8805 0.6209 0.2742
Volume 94.8 Å³ per formula unit, formation energy -2.639 eV/atom

### LiNiOF2
Space group P2_1/c (No. 14), 20 atoms in the conventional cell
Cell: a = 4.908 Å, b = 4.869 Å, c = 9.167 Å, β = 120.30 °
Li ×4 at 0.2218 0.9654 0.2562
Ni ×2 at 0.5000 0.5000 0.5000
Ni ×2 at 0.0000 0.5000 0.0000
O ×4 at 0.4385 0.8975 0.5383
F ×4 at 0.8566 0.4160 0.7538
F ×4 at 0.7713 0.8577 0.9157
Volume 47.3 Å³ per formula unit, formation energy -2.087 eV/atom

---

Relaxed crystal structures (±3 kJ/mol per atom)

### Li8NiO5F
Space group P6_3 (No. 173), 30 atoms in the conventional cell
Cell: a = 5.476 Å, c = 10.701 Å
Li ×6 at 0.6860 0.7083 0.2719; neighbours 3 O at 1.89–1.98 Å, 1 F at 2.13 Å
Li ×6 at 0.6359 0.6197 0.6217; neighbours 3 O at 1.88–2.11 Å, 1 F at 2.01 Å
Li ×2 at 0.6667 0.3333 0.9140; neighbours 4 O at 1.90–2.17 Å
Li ×2 at 0.6667 0.3333 0.4315; neighbours 3 O at 1.86 Å
Ni ×2 at 0.0000 0.0000 0.4883; neighbours 4 O at 1.82–1.96 Å
O ×6 at 0.6783 0.6769 0.4476; neighbours 1 Ni at 1.82 Å, 4 Li at 1.86–1.90 Å
O ×2 at 0.6667 0.3333 0.7115; neighbours 7 Li at 1.92–2.17 Å
O ×2 at 0.0000 0.0000 0.1715; neighbours 1 Ni at 1.96 Å, 6 Li at 1.98–2.11 Å
F ×2 at 0.6667 0.3333 0.2054; neighbours 6 Li at 2.01–2.13 Å
Volume 138.9 Å³ per formula unit, formation energy -2929 kJ/mol
Same arrangement of atoms: Li8VO5F, Li8FeO5F

### Cu3Al13Se24
Space group Cm (No. 8), 80 atoms in the conventional cell
Cell: a = 12.654 Å, b = 7.409 Å, c = 17.911 Å, β = 90.87 °
Al ×2 at 0.3305 0.0000 0.0975; neighbours 4 Se at 2.34–2.55 Å
Al ×2 at 0.6603 0.0000 0.4165; neighbours 4 Se at 2.36–2.47 Å
Al ×2 at 0.9896 0.0000 0.7498; neighbours 4 Se at 2.35–2.43 Å
Al ×4 at 0.5815 0.7483 0.2040; neighbours 6 Se at 2.50–2.57 Å
Al ×4 at 0.4211 0.2478 0.5435; neighbours 6 Se at 2.51–2.57 Å
Al ×4 at 0.7429 0.2444 0.8799; neighbours 6 Se at 2.46–2.59 Å
Al ×2 at 0.0078 0.0000 0.3726; neighbours 6 Se at 2.50–2.58 Å
Al ×2 at 0.3256 0.0000 0.7011; neighbours 6 Se at 2.47–2.61 Å
Al ×2 at 0.8361 0.0000 0.2055; neighbours 6 Se at 2.48–2.56 Å
Al ×2 at 0.5017 0.0000 0.8817; neighbours 6 Se at 2.47–2.59 Å
Cu ×2 at 0.9965 0.0000 0.9959; neighbours 4 Se at 2.35–2.39 Å
Cu ×2 at 0.3359 0.0000 0.3332; neighbours 4 Se at 2.32–2.40 Å
Cu ×2 at 0.6727 0.0000 0.6660; neighbours 4 Se at 2.36–2.40 Å
Se ×2 at 0.5122 0.0000 0.1228; neighbours 3 Al at 2.34–2.51 Å
Se ×2 at 0.8471 0.0000 0.4595; neighbours 4 Al at 2.47–2.58 Å
Se ×2 at 0.1717 0.0000 0.7943; neighbours 4 Al at 2.43–2.59 Å
Se ×4 at 0.7421 0.7708 0.1232; neighbours 3 Al at 2.35–2.53 Å
Se ×4 at 0.5877 0.2699 0.4640; neighbours 3 Al at 2.36–2.57 Å
Se ×4 at 0.4051 0.7688 0.7961; neighbours 4 Al at 2.41–2.61 Å
Se ×2 at 0.6674 0.0000 0.2827; neighbours 4 Al at 2.40–2.57 Å
Se ×2 at 0.0066 0.0000 0.6195; neighbours 3 Al at 2.35–2.54 Å
Se ×2 at 0.3299 0.0000 0.9548; neighbours 4 Al at 2.55 Å
Se ×4 at 0.4231 0.2660 0.2887; neighbours 1 Cu at 2.40 Å, 3 Al at 2.52 Å
Se ×4 at 0.2554 0.7600 0.6185; neighbours 1 Cu at 2.36 Å, 2 Al at 2.47–2.51 Å
Se ×4 at 0.5854 0.7631 0.9592; neighbours 1 Cu at 2.35 Å, 2 Al at 2.46 Å
Se ×2 at 0.9986 0.0000 0.1294; neighbours 1 Cu at 2.39 Å, 3 Al at 2.48 Å
Se ×2 at 0.3476 0.0000 0.4628; neighbours 1 Cu at 2.32 Å, 2 Al at 2.51 Å
Se ×2 at 0.6618 0.0000 0.7999; neighbours 1 Cu at 2.40 Å, 3 Al at 2.52 Å
Se ×2 at 0.1603 0.0000 0.2857; neighbours 1 Cu at 2.37 Å, 3 Al at 2.50–2.54 Å
Se ×2 at 0.4913 0.0000 0.6262; neighbours 1 Cu at 2.39 Å, 3 Al at 2.51 Å
Se ×2 at 0.8177 0.0000 0.9596; neighbours 1 Cu at 2.35 Å, 2 Al at 2.48 Å
Volume 839.5 Å³ per formula unit, formation energy -2996 kJ/mol

---

Mixtures of solids and their lowest-energy products at 0 K

NiF2 + MnF4: no products of lower energy found

Al2O3 + TcO2: no products of lower energy found

SmN + BN -> SmBN2
Formation energies (eV): SmN -3.31; BN -2.67; SmBN2 -6.01.
ΔE = 1×(-6.01) − 1×(-3.31) − 1×(-2.67) = -0.03 ± 0.14 eV

LuCl3 + SbCl5: no products of lower energy found

---

Crystal structures of Na2NiFeF7 (±7 kJ/mol)

1) Imm2, 136.0 Å³ per formula unit, energy above the lowest 0.0 kJ/mol; a = 7.164 Å, b = 10.228 Å, c = 7.422 Å
   Na: 8 F at 2.20–2.83 Å
   Fe: 6 F at 1.91–1.95 Å
   Ni: 6 F at 1.94–1.98 Å
   F: 0 to 1 Fe at 1.91–1.95 Å, 0 to 2 Ni at 1.94–1.98 Å, 2 to 3 Na at 2.20–2.83 Å

2) Imma, 135.9 Å³ per formula unit, energy above the lowest 0.0 kJ/mol; a = 7.163 Å, b = 10.228 Å, c = 7.421 Å
   Na: 8 F at 2.21–2.78 Å
   Fe: 6 F at 1.92–1.95 Å
   Ni: 6 F at 1.94–1.98 Å
   F: 0 to 1 Fe at 1.92–1.95 Å, 0 to 2 Ni at 1.94–1.98 Å, 2 to 3 Na at 2.21–2.78 Å

---

Crystal structures of LiNi2OF3 (±1.1 kcal/mol)

A) P-3m1, 73.3 Å³ per formula unit, energy above the lowest 7.0 kcal/mol; a = 5.860 Å, c = 4.927 Å
   Li: 1 O at 1.78 Å, 3 F at 1.93 Å
   Ni: 0 to 2 O at 1.90 Å, 4 to 6 F at 2.05–2.15 Å
   O: 1 Li at 1.78 Å, 3 Ni at 1.90 Å
   F: 1 Li at 1.93 Å, 3 Ni at 2.05–2.15 Å

B) R-3m, 74.7 Å³ per formula unit, energy above the lowest 6.9 kcal/mol; a = 5.893 Å, c = 14.902 Å
   Li: 1 O at 1.89 Å, 3 F at 1.97 Å
   Ni: 0 to 2 O at 1.93 Å, 4 to 6 F at 2.00–2.12 Å
   O: 1 Li at 1.89 Å, 3 Ni at 1.93 Å
   F: 1 Li at 1.97 Å, 3 Ni at 2.00–2.12 Å

C) Pnma, 74.6 Å³ per formula unit, energy above the lowest 5.8 kcal/mol; a = 5.986 Å, b = 5.882 Å, c = 8.473 Å
   Li: 1 O at 1.88 Å, 3 F at 1.97 Å
   Ni: 1 to 2 O at 1.92–1.94 Å, 4 to 5 F at 2.05–2.12 Å
   O: 1 Li at 1.88 Å, 3 Ni at 1.92–1.94 Å
   F: 1 Li at 1.97 Å, 3 Ni at 2.05–2.12 Å

D) Imm2, 73.1 Å³ per formula unit, energy above the lowest 0.0 kcal/mol; a = 5.795 Å, b = 12.040 Å, c = 8.386 Å
   Li: 3 to 4 F at 1.82–1.93 Å, 0 to 1 O at 1.89 Å
   Ni: 1 to 3 O at 1.91–2.08 Å, 3 to 5 F at 1.93–2.14 Å
   O: 0 to 1 Li at 1.89 Å, 3 to 5 Ni at 1.91–2.08 Å
   F: 1 to 2 Li at 1.82–1.93 Å, 1 to 3 Ni at 1.93–2.14 Å

E) Pnma, 73.0 Å³ per formula unit, energy above the lowest 5.0 kcal/mol; a = 10.044 Å, b = 5.876 Å, c = 4.948 Å
   Li: 1 O at 1.78 Å, 3 F at 1.90 Å
   Ni: 1 to 2 O at 1.91 Å, 4 to 5 F at 2.01–2.14 Å
   O: 1 Li at 1.78 Å, 3 Ni at 1.91 Å
   F: 1 Li at 1.90 Å, 3 Ni at 2.01–2.14 Å

---

Crystal structures of Li2NiPO4F (±1.4 kcal/mol)

a) P1, 88.2 Å³ per formula unit, relative energy 9.1 kcal/mol; a = 5.226 Å, b = 5.264 Å, c = 7.265 Å, α = 108.3 °, β = 108.6 °, γ = 94.2 °
   Li: 1 to 2 F at 1.86–2.16 Å, 3 to 4 O at 1.91–2.42 Å
   Ni: 4 O at 2.01–2.08 Å, 2 F at 2.02–2.12 Å
   P: 4 O at 1.53–1.55 Å
   O: 1 P at 1.53–1.55 Å, 1 Ni at 2.01–2.08 Å, 1 to 3 Li at 1.91–2.42 Å
   F: 2 to 3 Li at 1.86–2.16 Å, 2 Ni at 2.02–2.12 Å
b) Pnma, 87.4 Å³ per formula unit, relative energy 0.0 kcal/mol; a = 10.389 Å, b = 6.254 Å, c = 10.762 Å
   Li: 4 O at 1.96–2.34 Å, 0 to 1 F at 1.83–1.88 Å
   Ni: 4 O at 2.00–2.05 Å, 2 F at 2.06 Å
   P: 4 O at 1.52–1.55 Å
   O: 1 P at 1.52–1.55 Å, 1 to 3 Li at 1.96–2.34 Å, 0 to 2 Ni at 2.00–2.05 Å
   F: 1 Li at 1.83–1.88 Å, 2 Ni at 2.06 Å